# Crystal structures (computed, ±0.05 eV/atom)

TbTi2Ga4
Space group I4/mmm (No. 139), 14 atoms in the conventional cell
Cell: a = 6.728 Å, c = 5.451 Å
Tb ×2 at 0.0000 0.0000 0.0000; neighbours 12 Ga at 2.89–3.31 Å, 8 Ti at 3.63 Å
Ti ×4 at 0.0000 0.5000 0.7500; neighbours 2 Ti at 2.73 Å, 8 Ga at 2.79 Å, 4 Tb at 3.63 Å
Ga ×8 at 0.3033 0.3033 0.0000; neighbours 4 Ga at 2.65–2.91 Å, 4 Ti at 2.79 Å, 3 Tb at 2.89–3.31 Å
Volume 123.4 Å³ per formula unit, formation energy -0.601 eV/atom
Same arrangement of atoms: ErMo2Al4, ScV2Ga4, CeAu4Zn2, ZrV2Ga4

Co2BiBP2O10
Space group P2_1/m (No. 11), 32 atoms in the conventional cell
Cell: a = 5.037 Å, b = 11.248 Å, c = 6.383 Å, β = 107.94 °
Co ×4 at 0.6481 0.1046 0.6628; neighbours 6 O at 2.06–2.18 Å
Bi ×2 at 0.7465 0.7500 0.0599; neighbours 6 O at 2.12–2.44 Å
B ×2 at 0.9338 0.7500 0.5137; neighbours 4 O at 1.45–1.49 Å
P ×4 at 0.2015 0.9360 0.7858; neighbours 4 O at 1.52–1.55 Å
O ×2 at 0.1226 0.7500 0.3823; neighbours 1 B at 1.45 Å, 2 Co at 2.07 Å, 1 Bi at 2.33 Å
O ×2 at 0.6445 0.7500 0.3584; neighbours 1 B at 1.49 Å, 1 Bi at 2.12 Å, 2 Co at 2.18 Å
O ×4 at 0.9574 0.8559 0.6549; neighbours 1 B at 1.48 Å, 1 P at 1.55 Å
O ×4 at 0.3551 0.8749 0.0052; neighbours 1 P at 1.54 Å, 1 Co at 2.14 Å, 1 Bi at 2.36 Å
O ×4 at 0.0685 0.0524 0.8215; neighbours 1 P at 1.52 Å, 1 Co at 2.13 Å, 1 Bi at 2.44 Å
O ×4 at 0.4060 0.9531 0.6533; neighbours 1 P at 1.53 Å, 2 Co at 2.06–2.09 Å
Volume 172.0 Å³ per formula unit, formation energy -2.152 eV/atom

Pr12Co6In
Space group Im-3 (No. 204), 38 atoms in the conventional cell
Cell: a = 9.915 Å
Pr ×24 at 0.6938 0.8031 0.5000; neighbours 4 Co at 2.72–3.56 Å, 1 In at 3.57 Å, 10 Pr at 3.61–3.91 Å
In ×2 at 0.0000 0.0000 0.0000; neighbours 12 Pr at 3.57 Å
Co ×12 at 0.5000 0.0000 0.6149; neighbours 1 Co at 2.28 Å, 8 Pr at 2.72–3.56 Å
Volume 487.3 Å³ per formula unit, formation energy -0.165 eV/atom
Same arrangement of atoms: Nd12Co6In, Dy12Ni6Pb, Nd12Co6Sn, Nd12Ni6Pb

Ba3Y
Space group P6_3/mmc (No. 194), 8 atoms in the conventional cell
Cell: a = 8.334 Å, c = 6.729 Å
Ba ×6 at 0.3425 0.1712 0.7500; neighbours 8 Ba at 4.05–4.28 Å, 4 Y at 4.10–4.17 Å
Y ×2 at 0.6667 0.3333 0.2500; neighbours 12 Ba at 4.10–4.17 Å
Volume 202.4 Å³ per formula unit, formation energy 0.223 eV/atom
Same arrangement of atoms: CaNd3, Lu3In, PrSm3, CrIr3

BaSrSi4
Space group Pnma (No. 62), 24 atoms in the conventional cell
Cell: a = 8.870 Å, b = 6.547 Å, c = 11.216 Å
Ba ×4 at 0.0195 0.7500 0.8110; neighbours 9 Si at 3.31–3.49 Å, 6 Sr at 4.24–4.80 Å, 4 Ba at 4.64–5.37 Å
Sr ×4 at 0.8487 0.7500 0.4052; neighbours 10 Si at 3.29–3.53 Å, 6 Ba at 4.24–4.80 Å, 2 Sr at 4.74 Å
Si ×4 at 0.1987 0.7500 0.5388; neighbours 3 Si at 2.39–2.43 Å, 2 Ba at 3.31–3.44 Å, 3 Sr at 3.36–3.45 Å
Si ×4 at 0.4141 0.7500 0.4049; neighbours 3 Si at 2.40–2.43 Å, 3 Ba at 3.32–3.49 Å, 1 Sr at 3.53 Å
Si ×8 at 0.1881 0.9328 0.3541; neighbours 3 Si at 2.39 Å, 3 Sr at 3.29–3.45 Å, 2 Ba at 3.34–3.36 Å
Volume 162.9 Å³ per formula unit, formation energy -0.347 eV/atom

CaCo6O2F10
Space group P1 (No. 1), 19 atoms in the conventional cell
Cell: a = 4.303 Å, b = 4.925 Å, c = 11.781 Å, α = 99.65 °, β = 95.51 °, γ = 91.50 °
Ca ×1 at 0.2746 0.3392 0.8789; neighbours 1 O at 2.20 Å, 7 F at 2.25–2.93 Å
Co ×1 at 0.9666 0.9617 0.0698; neighbours 1 O at 1.85 Å, 3 F at 1.97–2.04 Å
Co ×1 at 0.9998 0.0029 0.5981; neighbours 1 O at 1.87 Å, 3 F at 1.89–2.00 Å
Co ×1 at 0.9726 0.9661 0.3350; neighbours 6 F at 1.99–2.07 Å
Co ×1 at 0.6853 0.7749 0.7824; neighbours 1 O at 1.86 Å, 4 F at 1.99–2.35 Å
Co ×1 at 0.4155 0.4149 0.1986; neighbours 1 O at 1.86 Å, 4 F at 2.02–2.08 Å
Co ×1 at 0.5283 0.5225 0.4827; neighbours 1 O at 1.90 Å, 4 F at 2.00–2.12 Å
O ×1 at 0.7202 0.7280 0.6241; neighbours 3 Co at 1.86–1.90 Å
O ×1 at 0.2505 0.2368 0.0522; neighbours 2 Co at 1.85 Å, 1 Ca at 2.20 Å
F ×1 at 0.2318 0.7929 0.8199; neighbours 2 Co at 2.04–2.35 Å, 2 Ca at 2.45–2.66 Å
F ×1 at 0.1493 0.7487 0.1926; neighbours 3 Co at 2.03–2.06 Å
F ×1 at 0.2148 0.8160 0.4665; neighbours 3 Co at 1.99–2.04 Å
F ×1 at 0.7551 0.6838 0.9447; neighbours 2 Co at 1.97–2.03 Å, 2 Ca at 2.61–2.93 Å
F ×1 at 0.6786 0.6468 0.3326; neighbours 3 Co at 1.99–2.12 Å
F ×1 at 0.2683 0.2879 0.3452; neighbours 3 Co at 1.99–2.08 Å
F ×1 at 0.2801 0.2784 0.6852; neighbours 1 Co at 1.89 Å, 1 Ca at 2.25 Å
F ×1 at 0.7648 0.1749 0.8415; neighbours 1 Co at 1.99 Å, 2 Ca at 2.29–2.33 Å
F ×1 at 0.7331 0.1119 0.2030; neighbours 3 Co at 1.99–2.05 Å
F ×1 at 0.7913 0.1923 0.4756; neighbours 3 Co at 2.00–2.07 Å
Volume 244.8 Å³ per formula unit, formation energy -2.195 eV/atom

* * *

# Crystal structures (±5 kJ/mol per atom)

CaW2P2O9
Space group Pnma (No. 62), 56 atoms in the conventional cell
Cell: a = 14.879 Å, b = 6.622 Å, c = 7.101 Å
Ca ×4 at 0.2830 0.2500 0.9022
P ×4 at 0.4257 0.7500 0.3783
P ×4 at 0.1906 0.2500 0.4048
W ×4 at 0.3765 0.2500 0.3682
W ×4 at 0.5000 0.0000 0.0000
O ×8 at 0.8664 0.5581 0.5922
O ×4 at 0.9791 0.7500 0.3121
O ×4 at 0.4346 0.2500 0.1120
O ×4 at 0.2503 0.2500 0.2274
O ×8 at 0.8620 0.9321 0.1210
O ×4 at 0.5092 0.2500 0.4609
O ×4 at 0.2390 0.7500 0.0660
Volume 174.9 Å³ per formula unit, formation energy -3049 kJ/mol

GdAsO4
Space group P2_1/c (No. 14), 24 atoms in the conventional cell
Cell: a = 6.605 Å, b = 6.970 Å, c = 8.108 Å, β = 126.52 °
Gd ×4 at 0.6874 0.8514 0.7793
As ×4 at 0.1886 0.8389 0.8015
O ×4 at 0.1480 0.8954 0.9820
O ×4 at 0.3900 0.6527 0.8952
O ×4 at 0.1125 0.2885 0.8892
O ×4 at 0.6671 0.5058 0.7446
Volume 75.0 Å³ per formula unit, formation energy -1553 kJ/mol

NaMg14V
Space group P-6m2 (No. 187), 16 atoms in the conventional cell
Cell: a = 6.381 Å, c = 10.205 Å
Na ×1 at 0.0000 0.0000 0.5000
Mg ×3 at 0.9983 0.4991 0.0000
Mg ×3 at 0.0050 0.5025 0.5000
Mg ×6 at 0.1641 0.8359 0.2394
Mg ×2 at 0.6667 0.3333 0.2540
V ×1 at 0.0000 0.0000 0.0000
Volume 359.8 Å³ per formula unit, formation energy 163 kJ/mol
Same arrangement of atoms: SrMg14Cd, Mg14AlBi, KMg14Ga, Mg14CeTi

K2Ca3Si3O10
Space group C2/c (No. 15), 72 atoms in the conventional cell
Cell: a = 10.327 Å, b = 10.540 Å, c = 9.784 Å, β = 118.25 °
K ×8 at 0.1464 0.3754 0.5118
Ca ×4 at 0.0000 0.3691 0.7500
Ca ×8 at 0.8917 0.1185 0.5154
Si ×8 at 0.7830 0.3639 0.2900
Si ×4 at 0.0000 0.1605 0.2500
O ×8 at 0.8094 0.5012 0.7292
O ×8 at 0.1318 0.2550 0.2619
O ×8 at 0.8580 0.3565 0.4798
O ×8 at 0.1171 0.1859 0.7244
O ×8 at 0.9419 0.0854 0.0910
Volume 234.5 Å³ per formula unit, formation energy -5537 kJ/mol

Ca5B3N6
Space group Im-3m (No. 229), 28 atoms in the conventional cell
Cell: a = 7.342 Å
Ca ×8 at 0.2500 0.2500 0.2500
Ca ×2 at 0.0000 0.0000 0.0000
B ×6 at 0.0000 0.5000 0.5000
N ×12 at 0.3170 0.0000 0.0000
Volume 197.9 Å³ per formula unit, formation energy -1610 kJ/mol
Same arrangement of atoms: Na5C3N6

Li3CoRuO5
Space group C2/m (No. 12), 40 atoms in the conventional cell
Cell: a = 4.897 Å, b = 14.724 Å, c = 4.977 Å, β = 108.40 °
Li ×4 at 0.5000 0.7030 0.5000
Li ×4 at 0.5000 0.0934 0.5000
Li ×2 at 0.0000 0.0000 0.5000
Li ×2 at 0.5000 0.0000 0.0000
Co ×4 at 0.5000 0.8001 0.0000
Ru ×4 at 0.0000 0.8984 0.0000
O ×8 at 0.2550 0.1075 0.7699
O ×4 at 0.7722 0.0000 0.7620
O ×8 at 0.7587 0.7948 0.7800
Volume 85.1 Å³ per formula unit, formation energy -1632 kJ/mol